## Crystal structures (calculated, ±0.03 eV per atom)

RbKMg6O7
Space group Cm (No. 8), 30 atoms in the conventional cell
Cell: a = 5.871 Å, b = 5.997 Å, c = 11.968 Å, β = 101.14 °
K ×2 at 0.8046 0.0000 0.9809
Rb ×2 at 0.2928 0.0000 0.9488
Mg ×2 at 0.0253 0.0000 0.5289
Mg ×2 at 0.5049 0.0000 0.4780
Mg ×4 at 0.3931 0.7783 0.2000
Mg ×4 at 0.3417 0.7497 0.6961
O ×2 at 0.0952 0.0000 0.7076
O ×2 at 0.4394 0.0000 0.3133
O ×2 at 0.6091 0.0000 0.7452
O ×4 at 0.6045 0.2505 0.1020
O ×4 at 0.2737 0.7502 0.5256
Volume 206.7 Å³ per formula unit, formation energy −35.42 eV per formula unit

RbKMg14O15
Space group Pmm2 (No. 25), 31 atoms in the conventional cell
Cell: a = 4.403 Å, b = 8.783 Å, c = 8.474 Å
K ×1 at 0.5000 0.5000 0.0187
Rb ×1 at 0.5000 0.0000 0.8843
Mg ×1 at 0.5000 0.5000 0.5051
Mg ×1 at 0.5000 0.0000 0.4798
Mg ×2 at 0.0000 0.7500 0.0044
Mg ×2 at 0.0000 0.7542 0.5041
Mg ×1 at 0.0000 0.5000 0.7543
Mg ×1 at 0.0000 0.0000 0.7459
Mg ×1 at 0.0000 0.5000 0.2599
Mg ×1 at 0.0000 0.0000 0.2303
Mg ×2 at 0.5000 0.7158 0.7601
Mg ×2 at 0.5000 0.7610 0.2414
O ×1 at 0.5000 0.5000 0.7304
O ×1 at 0.5000 0.5000 0.2867
O ×1 at 0.5000 0.0000 0.2574
O ×2 at 0.0000 0.7609 0.7537
O ×2 at 0.0000 0.7524 0.2559
O ×1 at 0.0000 0.5000 0.9895
O ×1 at 0.0000 0.0000 0.9946
O ×1 at 0.0000 0.5000 0.5110
O ×1 at 0.0000 0.0000 0.5151
O ×2 at 0.5000 0.7596 0.0004
O ×2 at 0.5000 0.7702 0.5235
Volume 327.7 Å³ per formula unit, formation energy −79.76 eV per formula unit

RbKMg30O31
Space group Pmm2 (No. 25), 63 atoms in the conventional cell
Cell: a = 8.569 Å, b = 8.576 Å, c = 8.416 Å
K ×1 at 0.5000 0.0000 0.9929
Rb ×1 at 0.5000 0.5000 0.1285
Mg ×1 at 0.0000 0.0000 0.9932
Mg ×1 at 0.0000 0.5000 0.9904
Mg ×1 at 0.5000 0.0000 0.5000
Mg ×1 at 0.5000 0.5000 0.5180
Mg ×1 at 0.0000 0.0000 0.4999
Mg ×1 at 0.0000 0.5000 0.5051
Mg ×4 at 0.7512 0.2519 0.9960
Mg ×4 at 0.7484 0.2513 0.4982
Mg ×2 at 0.5000 0.2185 0.2476
Mg ×2 at 0.0000 0.2448 0.2464
Mg ×2 at 0.5000 0.2570 0.7565
Mg ×2 at 0.0000 0.2500 0.7477
Mg ×2 at 0.7580 0.0000 0.2471
Mg ×2 at 0.7820 0.5000 0.2495
Mg ×2 at 0.7497 0.0000 0.7463
Mg ×2 at 0.7431 0.5000 0.7590
O ×1 at 0.5000 0.0000 0.2728
O ×1 at 0.0000 0.0000 0.2533
O ×1 at 0.0000 0.5000 0.2563
O ×1 at 0.5000 0.0000 0.7221
O ×1 at 0.5000 0.5000 0.7433
O ×1 at 0.0000 0.0000 0.7423
O ×1 at 0.0000 0.5000 0.7438
O ×4 at 0.7457 0.2547 0.2471
O ×4 at 0.7492 0.2515 0.7466
O ×2 at 0.5000 0.2625 0.9991
O ×2 at 0.0000 0.2519 0.9988
O ×2 at 0.5000 0.2621 0.4866
O ×2 at 0.0000 0.2524 0.4958
O ×2 at 0.7740 0.0000 0.9998
O ×2 at 0.7703 0.5000 0.0034
O ×2 at 0.7534 0.0000 0.4950
O ×2 at 0.7446 0.5000 0.4895
Volume 618.4 Å³ per formula unit, formation energy −181.65 eV per formula unit

RbKMg30O31
Space group Pmm2 (No. 25), 63 atoms in the conventional cell
Cell: a = 8.583 Å, b = 8.585 Å, c = 8.455 Å
K ×1 at 0.0000 0.5000 0.8802
Rb ×1 at 0.5000 0.5000 0.0091
Mg ×1 at 0.0000 0.0000 0.0088
Mg ×1 at 0.5000 0.0000 0.0069
Mg ×1 at 0.0000 0.5000 0.4828
Mg ×1 at 0.5000 0.5000 0.5016
Mg ×1 at 0.0000 0.0000 0.4948
Mg ×1 at 0.5000 0.0000 0.5001
Mg ×4 at 0.7548 0.2485 0.0030
Mg ×4 at 0.7519 0.2518 0.5018
Mg ×2 at 0.7200 0.5000 0.7527
Mg ×2 at 0.7454 0.0000 0.7533
Mg ×2 at 0.7597 0.5000 0.2435
Mg ×2 at 0.7503 0.0000 0.2518
Mg ×2 at 0.0000 0.2187 0.7509
Mg ×2 at 0.5000 0.2408 0.7518
Mg ×2 at 0.0000 0.2572 0.2400
Mg ×2 at 0.5000 0.2487 0.2553
O ×1 at 0.5000 0.5000 0.7234
O ×1 at 0.0000 0.0000 0.7433
O ×1 at 0.5000 0.0000 0.7451
O ×1 at 0.0000 0.5000 0.2589
O ×1 at 0.5000 0.5000 0.2843
O ×1 at 0.0000 0.0000 0.2556
O ×1 at 0.5000 0.0000 0.2583
O ×4 at 0.7556 0.2552 0.7527
O ×4 at 0.7515 0.2513 0.2528
O ×2 at 0.7715 0.5000 0.9998
O ×2 at 0.7535 0.0000 0.0008
O ×2 at 0.7638 0.5000 0.5148
O ×2 at 0.7528 0.0000 0.5038
O ×2 at 0.0000 0.2305 0.9949
O ×2 at 0.5000 0.2210 0.9987
O ×2 at 0.0000 0.2549 0.5107
O ×2 at 0.5000 0.2455 0.5052
Volume 623.0 Å³ per formula unit, formation energy −180.04 eV per formula unit

RbKMg6O7
Space group P1 (No. 1), 15 atoms in the conventional cell
Cell: a = 5.429 Å, b = 5.970 Å, c = 6.077 Å, α = 87.80 °, β = 88.93 °, γ = 89.80 °
K ×1 at 0.0889 0.8903 0.7971
Rb ×1 at 0.0862 0.9077 0.2686
Mg ×1 at 0.5612 0.5778 0.0467
Mg ×1 at 0.5444 0.6204 0.5478
Mg ×1 at 0.0370 0.4107 0.3504
Mg ×1 at 0.0297 0.4022 0.7804
Mg ×1 at 0.5951 0.1404 0.3044
Mg ×1 at 0.5821 0.1241 0.7676
O ×1 at 0.8779 0.1889 0.5643
O ×1 at 0.3975 0.4377 0.3088
O ×1 at 0.3956 0.4296 0.8004
O ×1 at 0.8661 0.3854 0.0716
O ×1 at 0.9060 0.6235 0.5609
O ×1 at 0.5834 0.9225 0.0423
O ×1 at 0.4489 0.9388 0.5388
Volume 196.8 Å³ per formula unit, formation energy −37.11 eV per formula unit

RbK2MgTbV2O8
Space group Cm (No. 8), 30 atoms in the conventional cell
Cell: a = 9.928 Å, b = 5.889 Å, c = 8.035 Å, β = 102.20 °
K ×2 at 0.7055 0.0000 0.1943
K ×2 at 0.2956 0.0000 0.8577
Rb ×2 at 0.1149 0.0000 0.4727
Tb ×2 at 0.9956 0.0000 0.0095
Mg ×2 at 0.8689 0.0000 0.6745
V ×2 at 0.5886 0.0000 0.7069
V ×2 at 0.3903 0.0000 0.2770
O ×4 at 0.5139 0.2688 0.7835
O ×2 at 0.7785 0.0000 0.8775
O ×4 at 0.4623 0.2374 0.2053
O ×2 at 0.2191 0.0000 0.1732
O ×2 at 0.4014 0.0000 0.4899
O ×2 at 0.6903 0.0000 0.5315
Volume 229.6 Å³ per formula unit, formation energy −38.23 eV per formula unit

RbK2MgTbV2O8
Space group P1 (No. 1), 15 atoms in the conventional cell
Cell: a = 5.551 Å, b = 5.882 Å, c = 8.314 Å, α = 86.85 °, β = 89.71 °, γ = 66.25 °
K ×1 at 0.3333 0.2977 0.7381
K ×1 at 0.5725 0.7742 0.2999
Rb ×1 at 0.9534 0.0767 0.5010
Tb ×1 at 0.0356 0.9566 0.9779
Mg ×1 at 0.9221 0.4697 0.0473
V ×1 at 0.3939 0.3337 0.2247
V ×1 at 0.6466 0.6554 0.7544
O ×1 at 0.2556 0.1693 0.0889
O ×1 at 0.7091 0.3183 0.1708
O ×1 at 0.1184 0.6437 0.1708
O ×1 at 0.8373 0.3260 0.8382
O ×1 at 0.2973 0.7787 0.7738
O ×1 at 0.7586 0.7885 0.9196
O ×1 at 0.7814 0.6761 0.5761
O ×1 at 0.3850 0.2351 0.4186
Volume 248.1 Å³ per formula unit, formation energy −38.34 eV per formula unit

K6MgSb2O8
Space group P1 (No. 1), 17 atoms in the conventional cell
Cell: a = 5.882 Å, b = 6.703 Å, c = 9.118 Å, α = 77.86 °, β = 72.67 °, γ = 68.57 °
K ×1 at 0.7969 0.8333 0.5370
K ×1 at 0.1393 0.2199 0.5392
K ×1 at 0.4526 0.4676 0.6059
K ×1 at 0.5719 0.8982 0.1984
K ×1 at 0.7263 0.2293 0.8904
K ×1 at 0.2624 0.5661 0.1822
Mg ×1 at 0.3229 0.8092 0.8613
Sb ×1 at 0.9497 0.6767 0.8696
Sb ×1 at 0.8683 0.3087 0.2371
O ×1 at 0.9821 0.8622 0.0076
O ×1 at 0.7548 0.5128 0.0644
O ×1 at 0.9554 0.4992 0.7258
O ×1 at 0.1402 0.8555 0.6946
O ×1 at 0.8239 0.5212 0.3667
O ×1 at 0.5703 0.2287 0.3395
O ×1 at 0.6117 0.8806 0.8548
O ×1 at 0.2913 0.5058 0.9004
Volume 317.4 Å³ per formula unit, formation energy −30.27 eV per formula unit